## Relaxed crystal structures (calculated, ±0.05 eV per atom)

MgPmSe3
Space group C2/m (No. 12), 20 atoms in the conventional cell
Cell: a = 8.449 Å, b = 11.734 Å, c = 6.088 Å, β = 117.75 °
Pm ×4 at 0.7699 0.0000 0.3301; neighbours 7 Se at 2.84–3.70 Å
Mg ×4 at 0.5000 0.1727 0.5000; neighbours 4 Se at 2.55–2.60 Å
Se ×8 at 0.5164 0.3435 0.2526; neighbours 1 Mg at 2.55 Å, 2 Pm at 2.97 Å
Se ×4 at 0.6112 0.0000 0.8033; neighbours 2 Mg at 2.60 Å, 3 Pm at 2.84–3.70 Å
Volume 133.5 Å³ per formula unit, formation energy -6.70 eV per formula unit

Li7Mn5O12
Space group P-1 (No. 2), 48 atoms in the conventional cell
Cell: a = 5.703 Å, b = 5.867 Å, c = 14.124 Å, α = 93.49 °, β = 90.23 °, γ = 118.88 °
Li ×1 at 0.5000 0.0000 0.0000; neighbours 6 O at 2.09–2.12 Å
Li ×1 at 0.0000 0.0000 0.5000; neighbours 6 O at 2.09–2.33 Å
Li ×1 at 0.0000 0.5000 0.0000; neighbours 6 O at 2.07–2.12 Å
Li ×1 at 0.5000 0.5000 0.5000; neighbours 6 O at 2.04–2.12 Å
Li ×1 at 0.5000 0.5000 0.0000; neighbours 6 O at 2.02–2.15 Å
Li ×1 at 0.0000 0.5000 0.5000; neighbours 6 O at 2.01–2.14 Å
Li ×2 at 0.1749 0.8456 0.1631; neighbours 6 O at 1.98–2.22 Å
Li ×2 at 0.6703 0.8401 0.6670; neighbours 6 O at 2.02–2.13 Å
Li ×2 at 0.6814 0.3644 0.1517; neighbours 5 O at 2.05–2.17 Å
Li ×2 at 0.1608 0.3292 0.6695; neighbours 6 O at 2.03–2.42 Å
Mn ×1 at 0.0000 0.0000 0.0000; neighbours 6 O at 1.92 Å, 2 Mn at 2.81 Å
Mn ×2 at 0.3245 0.6537 0.3363; neighbours 6 O at 1.88–1.98 Å, 2 Mn at 2.81 Å
Mn ×2 at 0.3376 0.1667 0.8361; neighbours 6 O at 1.84–2.23 Å
Mn ×1 at 0.5000 0.0000 0.5000; neighbours 6 O at 1.91 Å, 2 Mn at 2.81 Å
Mn ×2 at 0.8250 0.6557 0.8366; neighbours 6 O at 1.89–2.26 Å, 2 Mn at 2.81 Å
Mn ×2 at 0.8298 0.1633 0.3353; neighbours 6 O at 1.89–2.23 Å
O ×2 at 0.8445 0.7095 0.0794; neighbours 2 Mn at 1.91–1.93 Å, 4 Li at 2.00–2.11 Å
O ×2 at 0.3436 0.7122 0.5790; neighbours 2 Mn at 1.89–1.92 Å, 4 Li at 2.02–2.42 Å
O ×2 at 0.4787 0.4931 0.2532; neighbours 3 Mn at 1.93–2.23 Å, 3 Li at 2.07–2.16 Å
O ×2 at 0.9792 0.4954 0.7490; neighbours 3 Mn at 1.90–2.19 Å, 3 Li at 2.03–2.22 Å
O ×2 at 0.3109 0.1675 0.0842; neighbours 2 Mn at 1.89–1.92 Å, 4 Li at 2.05–2.15 Å
O ×2 at 0.8115 0.1688 0.5835; neighbours 2 Mn at 1.90 Å, 4 Li at 2.09–2.14 Å
O ×2 at 0.9720 0.9967 0.2517; neighbours 3 Mn at 1.91–2.26 Å, 3 Li at 2.08–2.13 Å
O ×2 at 0.5030 0.0385 0.7395; neighbours 3 Mn at 1.94–1.98 Å, 2 Li at 2.06–2.10 Å
O ×2 at 0.1403 0.8215 0.9199; neighbours 3 Mn at 1.92–2.21 Å, 3 Li at 2.05–2.09 Å
O ×2 at 0.6372 0.8176 0.4215; neighbours 3 Mn at 1.91–2.23 Å, 3 Li at 2.04–2.13 Å
O ×2 at 0.6461 0.3177 0.9121; neighbours 2 Mn at 1.84–2.10 Å, 4 Li at 1.98–2.12 Å
O ×2 at 0.1655 0.3540 0.4056; neighbours 2 Mn at 1.88–1.92 Å, 4 Li at 2.01–2.33 Å
Volume 206.4 Å³ per formula unit, formation energy -52.15 eV per formula unit

FeH10N3O14
Space group P-1 (No. 2), 56 atoms in the conventional cell
Cell: a = 6.775 Å, b = 7.037 Å, c = 11.545 Å, α = 85.43 °, β = 80.64 °, γ = 70.10 °
Fe ×2 at 0.7232 0.2759 0.7451; neighbours 6 O at 1.99–2.01 Å
H ×2 at 0.0623 0.3867 0.6560; neighbours 1 O at 0.98 Å
H ×2 at 0.9204 0.5329 0.7628; neighbours 1 O at 0.98 Å
H ×2 at 0.7695 0.0908 0.9554; neighbours 1 O at 0.99 Å
H ×2 at 0.7749 0.3187 0.9592; neighbours 1 O at 0.97 Å
H ×2 at 0.0600 0.9499 0.7498; neighbours 1 O at 0.98 Å
H ×2 at 0.9416 0.9356 0.6438; neighbours 1 O at 0.98 Å
H ×2 at 0.4124 0.1365 0.8501; neighbours 1 O at 0.99 Å
H ×2 at 0.5258 0.0244 0.7277; neighbours 1 O at 0.97 Å
H ×2 at 0.5278 0.3115 0.5565; neighbours 1 O at 0.99 Å
H ×2 at 0.7598 0.3301 0.5125; neighbours 1 O at 0.97 Å
N ×2 at 0.3554 0.6558 0.7748; neighbours 3 O at 1.22–1.29 Å
N ×2 at 0.7853 0.7172 0.9634; neighbours 3 O at 1.24–1.27 Å
N ×2 at 0.7354 0.7762 0.5376; neighbours 3 O at 1.24–1.27 Å
O ×2 at 0.7919 0.2076 0.9090; neighbours 2 H at 0.97 Å, 1 Fe at 2.00 Å
O ×2 at 0.9277 0.4278 0.7095; neighbours 2 H at 0.98 Å, 1 Fe at 2.00 Å
O ×2 at 0.9654 0.0294 0.6943; neighbours 2 H at 0.98 Å, 1 Fe at 1.99 Å
O ×2 at 0.5027 0.1422 0.7738; neighbours 2 H at 0.97–0.99 Å, 1 Fe at 1.99 Å
O ×2 at 0.6670 0.2988 0.5782; neighbours 2 H at 0.97–0.99 Å, 1 Fe at 2.01 Å
O ×2 at 0.5299 0.5420 0.8088; neighbours 1 N at 1.29 Å, 1 Fe at 2.00 Å
O ×2 at 0.2839 0.6022 0.6973; neighbours 1 N at 1.22 Å
O ×2 at 0.2675 0.8192 0.8246; neighbours 1 N at 1.24 Å
O ×2 at 0.7207 0.6770 0.4546; neighbours 1 N at 1.27 Å
O ×2 at 0.9120 0.7872 0.5462; neighbours 1 N at 1.24 Å
O ×2 at 0.5750 0.8579 0.6077; neighbours 1 N at 1.24 Å
O ×2 at 0.7643 0.5619 0.0135; neighbours 1 N at 1.24 Å
O ×2 at 0.8598 0.7243 0.8582; neighbours 1 N at 1.24 Å
O ×2 at 0.7292 0.8773 0.0221; neighbours 1 N at 1.27 Å
Volume 255.3 Å³ per formula unit, formation energy -23.46 eV per formula unit

SrCe2Se4
Space group I-42d (No. 122), 28 atoms in the conventional cell
Cell: a = 9.001 Å, c = 8.993 Å
Sr ×4 at 0.5000 0.0000 0.2500; neighbours 8 Se at 3.06–3.24 Å
Ce ×8 at 0.3725 0.2500 0.6250; neighbours 8 Se at 2.98–3.20 Å
Se ×16 at 0.0760 0.3266 0.4437; neighbours 4 Ce at 2.98–3.20 Å, 2 Sr at 3.06–3.24 Å
Volume 182.2 Å³ per formula unit, formation energy -16.12 eV per formula unit
Same arrangement of atoms: BaPr2S4, SrY2S4, CaDy2S4, BaLa2S4

ScPd2Pb
Space group Cm (No. 8), 8 atoms in the conventional cell
Cell: a = 9.095 Å, b = 3.607 Å, c = 6.041 Å, β = 129.00 °
Sc ×2 at 0.9367 0.0000 0.0685; neighbours 6 Pd at 2.75–2.79 Å, 4 Pb at 3.14–3.20 Å, 2 Sc at 3.61 Å
Pd ×2 at 0.3082 0.0000 0.2627; neighbours 3 Pb at 2.70–2.78 Å, 3 Sc at 2.78 Å, 3 Pd at 2.81–2.85 Å
Pd ×2 at 0.1919 0.5000 0.4820; neighbours 3 Sc at 2.75 Å, 3 Pb at 2.77–2.83 Å, 3 Pd at 2.81–2.85 Å
Pb ×2 at 0.5629 0.5000 0.6867; neighbours 6 Pd at 2.70–2.83 Å, 4 Sc at 3.14–3.20 Å, 2 Pb at 3.61 Å
Volume 77.0 Å³ per formula unit, formation energy -2.53 eV per formula unit

Na3Re
Space group Fm-3m (No. 225), 16 atoms in the conventional cell
Cell: a = 7.522 Å
Na ×8 at 0.2500 0.2500 0.2500; neighbours 10 Na at 3.26–3.76 Å, 4 Re at 3.26 Å
Na ×4 at 0.5000 0.0000 0.0000; neighbours 8 Na at 3.26 Å, 6 Re at 3.76 Å
Re ×4 at 0.5000 0.5000 0.0000; neighbours 14 Na at 3.26–3.76 Å
Volume 106.4 Å³ per formula unit, formation energy 5.37 eV per formula unit
Same arrangement of atoms: BaSr3, Mn3Sb, KEu3, VCr3